Crystal structures (calculated, machine-learned potential, ±0.05 eV/atom)

Li2Mn3VO8
Space group Cmc2_1 (No. 36), 56 atoms in the conventional cell
Cell: a = 5.885 Å, b = 9.765 Å, c = 9.453 Å
Li ×4 at 0.0000 0.6711 0.8995; neighbours 4 O at 1.87–1.99 Å
Li ×4 at 0.0000 0.0020 0.9929; neighbours 4 O at 1.76–1.93 Å
Mn ×8 at 0.2570 0.0826 0.2141; neighbours 6 O at 1.91–2.20 Å, 1 Mn at 2.81 Å
Mn ×4 at 0.0000 0.8303 0.2149; neighbours 6 O at 1.88–1.96 Å, 2 Mn at 2.81 Å
V ×4 at 0.0000 0.6637 0.4875; neighbours 6 O at 1.76–2.09 Å
O ×8 at 0.2384 0.0824 0.6020; neighbours 1 Li at 1.93 Å, 2 Mn at 1.93–1.96 Å, 1 V at 2.04 Å
O ×4 at 0.0000 0.5174 0.3645; neighbours 1 V at 1.84 Å, 1 Li at 1.87 Å, 2 Mn at 2.11 Å
O ×4 at 0.0000 0.6669 0.1097; neighbours 3 Mn at 1.88–1.92 Å, 1 Li at 1.99 Å
O ×4 at 0.0000 0.0033 0.3062; neighbours 1 Li at 1.76 Å, 3 Mn at 1.90 Å
O ×8 at 0.7823 0.7434 0.3333; neighbours 2 Mn at 1.90–1.94 Å, 1 Li at 1.96 Å, 1 V at 2.09 Å
O ×4 at 0.0000 0.1787 0.0780; neighbours 1 V at 1.76 Å, 1 Li at 1.90 Å, 2 Mn at 2.20 Å
Volume 135.8 Å³ per formula unit, formation energy -2.191 eV/atom

Li3CrB2O6
Space group P-1 (No. 2), 24 atoms in the conventional cell
Cell: a = 5.174 Å, b = 5.656 Å, c = 7.287 Å, α = 80.27 °, β = 88.58 °, γ = 87.87 °
Li ×2 at 0.2029 0.8412 0.8654; neighbours 4 O at 1.85–2.04 Å
Li ×2 at 0.3193 0.0153 0.2319; neighbours 5 O at 1.91–2.24 Å
Li ×2 at 0.3888 0.7576 0.5459; neighbours 5 O at 1.90–2.23 Å
Cr ×2 at 0.1028 0.5372 0.2014; neighbours 6 O at 1.90–2.15 Å
B ×2 at 0.1650 0.1905 0.5643; neighbours 3 O at 1.36–1.39 Å
B ×2 at 0.3445 0.3662 0.8934; neighbours 3 O at 1.35–1.42 Å
O ×2 at 0.0838 0.7768 0.3643; neighbours 1 B at 1.39 Å, 1 Cr at 1.95 Å, 2 Li at 1.96–2.07 Å
O ×2 at 0.2572 0.5385 0.7508; neighbours 1 B at 1.37 Å, 2 Li at 1.90–2.04 Å, 1 Cr at 1.94 Å
O ×2 at 0.1385 0.2800 0.0173; neighbours 1 B at 1.42 Å, 2 Li at 2.03–2.18 Å, 2 Cr at 2.14 Å
O ×2 at 0.2404 0.2908 0.3857; neighbours 1 B at 1.38 Å, 1 Cr at 1.90 Å, 2 Li at 1.99–2.09 Å
O ×2 at 0.3425 0.0464 0.6667; neighbours 1 B at 1.36 Å, 4 Li at 1.85–2.23 Å
O ×2 at 0.4063 0.7089 0.0781; neighbours 1 B at 1.35 Å, 2 Li at 1.92–2.24 Å, 1 Cr at 1.99 Å
Volume 105.0 Å³ per formula unit, formation energy -2.519 eV/atom

K4U3As2O16
Space group P2_1/c (No. 14), 50 atoms in the conventional cell
Cell: a = 6.746 Å, b = 17.317 Å, c = 7.095 Å, β = 99.09 °
K ×4 at 0.4636 0.5515 0.2427; neighbours 8 O at 2.57–3.08 Å
K ×4 at 0.6790 0.2017 0.7805; neighbours 9 O at 2.64–3.51 Å
U ×4 at 0.0718 0.1029 0.5168; neighbours 7 O at 1.83–2.38 Å
U ×2 at 0.0000 0.0000 0.0000; neighbours 8 O at 1.82–2.62 Å
As ×4 at 0.2031 0.1812 0.0308; neighbours 4 O at 1.65–1.70 Å
O ×4 at 0.4488 0.1903 0.0476; neighbours 1 As at 1.65 Å, 3 K at 2.64–2.84 Å
O ×4 at 0.0781 0.2357 0.5274; neighbours 1 As at 1.67 Å, 1 U at 2.30 Å, 2 K at 3.16–3.51 Å
O ×4 at 0.0871 0.1265 0.8460; neighbours 1 As at 1.70 Å, 2 U at 2.36–2.56 Å, 1 K at 3.01 Å
O ×4 at 0.1399 0.1206 0.2000; neighbours 1 As at 1.70 Å, 2 U at 2.38–2.62 Å, 1 K at 2.90 Å
O ×4 at 0.3425 0.0855 0.5659; neighbours 1 U at 1.83 Å, 3 K at 2.75–3.23 Å
O ×4 at 0.8046 0.1265 0.4817; neighbours 1 U at 1.83 Å, 3 K at 2.57–3.35 Å
O ×4 at 0.0196 0.5028 0.1856; neighbours 3 U at 2.24–2.27 Å, 1 K at 3.08 Å
O ×4 at 0.7434 0.0360 0.9557; neighbours 1 U at 1.82 Å, 3 K at 2.69–3.13 Å
Volume 409.2 Å³ per formula unit, formation energy -2.654 eV/atom

LiVF4
Space group Pbcn (No. 60), 24 atoms in the conventional cell
Cell: a = 4.434 Å, b = 11.543 Å, c = 5.058 Å
Li ×4 at 0.5000 0.6774 0.2500; neighbours 6 F at 2.03–2.08 Å
V ×4 at 0.5000 0.9275 0.2500; neighbours 6 F at 1.85–2.00 Å
F ×8 at 0.7317 0.9454 0.5874; neighbours 2 V at 1.97–2.00 Å, 1 Li at 2.03 Å
F ×8 at 0.7368 0.1839 0.5891; neighbours 1 V at 1.85 Å, 2 Li at 2.08 Å
Volume 64.7 Å³ per formula unit, formation energy -3.146 eV/atom

ReNClF5
Space group P2_1/m (No. 11), 16 atoms in the conventional cell
Cell: a = 4.806 Å, b = 8.208 Å, c = 6.304 Å, β = 92.53 °
Re ×2 at 0.4664 0.7500 0.7001; neighbours 1 N at 1.73 Å, 5 F at 1.84–1.90 Å
N ×2 at 0.2589 0.7500 0.4684; neighbours 1 Cl at 1.57 Å, 1 Re at 1.73 Å
Cl ×2 at 0.0716 0.7500 0.2579; neighbours 1 N at 1.57 Å
F ×4 at 0.7299 0.4108 0.1683; neighbours 1 Re at 1.84 Å
F ×2 at 0.3041 0.2500 0.0461; neighbours 1 Re at 1.90 Å
F ×4 at 0.2865 0.0940 0.3932; neighbours 1 Re at 1.86 Å
Volume 124.2 Å³ per formula unit, formation energy -1.466 eV/atom

FeH5CNCl2O2
Space group C2/c (No. 15), 48 atoms in the conventional cell
Cell: a = 7.910 Å, b = 11.017 Å, c = 6.887 Å, β = 107.95 °
Fe ×4 at 0.0000 0.0000 0.0000; neighbours 2 O at 2.07 Å, 4 Cl at 2.49 Å
H ×4 at 0.5000 0.8301 0.2500; neighbours 1 C at 1.09 Å
H ×8 at 0.3919 0.1142 0.2315; neighbours 1 N at 1.02 Å
H ×8 at 0.4831 0.2227 0.1226; neighbours 1 N at 1.03 Å
C ×4 at 0.5000 0.7309 0.2500; neighbours 1 H at 1.09 Å, 2 O at 1.26 Å
N ×4 at 0.5000 0.1691 0.2500; neighbours 4 H at 1.02 Å
Cl ×8 at 0.7712 0.9530 0.1692; neighbours 2 Fe at 2.49 Å
O ×8 at 0.5068 0.6797 0.0893; neighbours 1 C at 1.26 Å, 1 Fe at 2.07 Å
Volume 142.7 Å³ per formula unit, formation energy -0.913 eV/atom

NaAlSiO4
Space group P6_3 (No. 173), 56 atoms in the conventional cell
Cell: a = 9.567 Å, c = 9.610 Å
Na ×2 at 0.0000 0.0000 0.5155; neighbours 6 O at 2.41–2.55 Å
Na ×6 at 0.4328 0.4174 0.4874; neighbours 5 O at 2.30–2.73 Å
Al ×2 at 0.6667 0.3333 0.6718; neighbours 4 O at 1.72 Å
Al ×6 at 0.3273 0.2436 0.1817; neighbours 3 O at 1.72–1.80 Å
Si ×2 at 0.6667 0.3333 0.3255; neighbours 4 O at 1.60 Å
Si ×6 at 0.3125 0.1942 0.7535; neighbours 3 O at 1.62–1.72 Å
O ×2 at 0.6667 0.3333 0.4925; neighbours 1 Si at 1.60 Å, 1 Al at 1.72 Å, 3 Na at 2.73 Å
O ×6 at 0.4001 0.3078 0.0074; neighbours 1 O at 1.48 Å, 1 Al at 1.80 Å, 1 Na at 2.30 Å
O ×6 at 0.5036 0.3299 0.2766; neighbours 1 Si at 1.61 Å, 1 Al at 1.72 Å, 1 Na at 2.41 Å
O ×6 at 0.4944 0.3373 0.7216; neighbours 1 Si at 1.62 Å, 1 Al at 1.74 Å, 1 Na at 2.54 Å
O ×6 at 0.2585 0.2318 0.9138; neighbours 1 O at 1.48 Å, 1 Si at 1.72 Å, 1 Na at 2.55 Å
O ×6 at 0.2232 0.0338 0.1562; neighbours 1 Si at 1.63 Å, 1 Al at 1.76 Å, 2 Na at 2.41–2.68 Å
Volume 95.2 Å³ per formula unit, formation energy -2.349 eV/atom

Na3Mn4Te2O12
Space group P2_12_12_1 (No. 19), 84 atoms in the conventional cell
Cell: a = 9.122 Å, b = 9.448 Å, c = 10.994 Å
Na ×4 at 0.8280 0.5005 0.6472; neighbours 8 O at 2.37–2.70 Å
Na ×4 at 0.9939 0.9910 0.3450; neighbours 8 O at 2.34–2.77 Å
Na ×4 at 0.1666 0.5021 0.6457; neighbours 8 O at 2.38–2.80 Å
Mn ×4 at 0.6553 0.3221 0.3909; neighbours 6 O at 2.14–2.23 Å
Mn ×4 at 0.6686 0.8224 0.1127; neighbours 6 O at 2.14–2.26 Å
Mn ×4 at 0.8328 0.1756 0.1053; neighbours 6 O at 1.94–2.25 Å
Mn ×4 at 0.3344 0.8394 0.6138; neighbours 6 O at 2.10–2.32 Å
Te ×4 at 0.4928 0.1898 0.6172; neighbours 6 O at 1.91–1.97 Å
Te ×4 at 0.0020 0.3342 0.8973; neighbours 6 O at 1.89–1.97 Å
O ×4 at 0.8525 0.3849 0.0104; neighbours 1 Te at 1.91 Å, 2 Mn at 2.23–2.24 Å, 2 Na at 2.34–2.48 Å
O ×4 at 0.0095 0.6497 0.5222; neighbours 1 Te at 1.96 Å, 2 Mn at 2.02–2.19 Å, 2 Na at 2.42–2.57 Å
O ×4 at 0.5138 0.7587 0.7136; neighbours 2 Mn at 1.94–2.11 Å, 1 Te at 1.97 Å, 2 Na at 2.45–2.77 Å
O ×4 at 0.8412 0.1752 0.4176; neighbours 1 Te at 1.92 Å, 2 Mn at 2.15–2.21 Å, 2 Na at 2.37–2.41 Å
O ×4 at 0.3533 0.8235 0.9101; neighbours 1 Te at 1.91 Å, 2 Mn at 2.19 Å, 2 Na at 2.35–2.44 Å
O ×4 at 0.6705 0.1289 0.9952; neighbours 2 Mn at 1.96–2.32 Å, 1 Te at 1.97 Å, 2 Na at 2.46–2.50 Å
O ×4 at 0.4967 0.1572 0.4452; neighbours 1 Te at 1.92 Å, 2 Mn at 2.21–2.26 Å, 2 Na at 2.37 Å
O ×4 at 0.6634 0.2284 0.2054; neighbours 1 Te at 1.95 Å, 2 Mn at 1.96–2.23 Å, 2 Na at 2.64–2.72 Å
O ×4 at 0.1449 0.7776 0.7139; neighbours 1 Te at 1.89 Å, 2 Mn at 2.13 Å, 2 Na at 2.61–2.72 Å
O ×4 at 0.5081 0.9779 0.1678; neighbours 1 Te at 1.92 Å, 2 Mn at 2.16–2.19 Å, 2 Na at 2.52–2.62 Å
O ×4 at 0.3434 0.0550 0.6581; neighbours 1 Te at 1.92 Å, 2 Mn at 2.10–2.14 Å, 2 Na at 2.57–2.70 Å
O ×4 at 0.1410 0.4478 0.3400; neighbours 1 Te at 1.93 Å, 2 Mn at 2.17–2.25 Å, 2 Na at 2.41–2.80 Å
Volume 236.9 Å³ per formula unit, formation energy -1.840 eV/atom